# Relaxed crystal structures (computed, machine-learned potential, ±3 kJ/mol per atom)

Ba2ZnSb2F
Space group P1 (No. 1), 6 atoms in the conventional cell
Cell: a = 4.632 Å, b = 4.642 Å, c = 10.408 Å, α = 78.13 °, β = 79.89 °, γ = 90.00 °
Ba ×1; neighbours 1 F at 2.42 Å, 2 Zn at 3.49 Å, 5 Sb at 3.49–4.03 Å
Ba ×1; neighbours 1 F at 2.42 Å, 5 Sb at 3.49–4.02 Å, 2 Zn at 3.49 Å
Zn ×1; neighbours 4 Sb at 2.71 Å, 4 Ba at 3.49 Å
Sb ×1; neighbours 2 Zn at 2.71 Å, 5 Ba at 3.49–4.03 Å
Sb ×1; neighbours 2 Zn at 2.72 Å, 5 Ba at 3.49–4.02 Å
F ×1; neighbours 2 Ba at 2.42 Å
Volume 215.5 Å³ per formula unit, formation energy -843 kJ/mol

---

Ba3SiF12
Space group P1 (No. 1), 16 atoms in the conventional cell
Cell: a = 4.484 Å, b = 7.496 Å, c = 7.874 Å, α = 72.45 °, β = 84.49 °, γ = 77.96 °
Ba ×1; neighbours 11 F at 2.55–3.14 Å
Ba ×1; neighbours 12 F at 2.48–3.37 Å
Ba ×1; neighbours 10 F at 2.50–2.90 Å
Si ×1; neighbours 5 F at 1.60–1.66 Å
F ×1; neighbours 4 Ba at 2.72–3.37 Å
F ×1; neighbours 1 Si at 1.66 Å, 2 Ba at 2.79–2.96 Å
F ×1; neighbours 3 Ba at 2.69–3.02 Å
F ×1; neighbours 3 Ba at 2.73–2.94 Å
F ×1; neighbours 4 Ba at 2.61–2.90 Å
F ×1; neighbours 4 Ba at 2.55–2.90 Å
F ×1; neighbours 1 Si at 1.60 Å, 1 Ba at 3.14 Å
F ×1; neighbours 4 Ba at 2.79–2.88 Å
F ×1; neighbours 1 Si at 1.61 Å, 1 Ba at 2.76 Å
F ×1; neighbours 3 Ba at 2.48–2.52 Å
F ×1; neighbours 1 Si at 1.61 Å, 2 Ba at 2.86–3.24 Å
F ×1; neighbours 1 Si at 1.66 Å, 2 Ba at 2.85–2.91 Å
Volume 246.6 Å³ per formula unit, formation energy -5170 kJ/mol

---

BaSiF6
Space group R-3m (No. 166), 24 atoms in the conventional cell
Cell: a = 7.146 Å, c = 6.937 Å
Ba ×3; neighbours 12 F at 2.77–2.83 Å
Si ×3; neighbours 6 F at 1.68 Å
F ×18; neighbours 1 Si at 1.68 Å, 2 Ba at 2.77–2.83 Å
Volume 102.3 Å³ per formula unit, formation energy -2987 kJ/mol

---

Ba3SnF6
Space group Cm (No. 8), 20 atoms in the conventional cell
Cell: a = 14.647 Å, b = 3.849 Å, c = 8.822 Å, β = 124.61 °
Ba ×2; neighbours 8 F at 2.59–2.79 Å
Ba ×2; neighbours 8 F at 2.63–2.73 Å
Ba ×2; neighbours 7 F at 2.51–3.12 Å
Sn ×2; neighbours 1 F at 2.13 Å
F ×2; neighbours 1 Sn at 2.13 Å, 3 Ba at 2.67–3.05 Å
F ×2; neighbours 4 Ba at 2.59–3.12 Å
F ×2; neighbours 4 Ba at 2.51–2.73 Å
F ×2; neighbours 4 Ba at 2.65–2.79 Å
F ×2; neighbours 4 Ba at 2.70 Å
F ×2; neighbours 4 Ba at 2.64–2.86 Å
Volume 204.7 Å³ per formula unit, formation energy -3302 kJ/mol

---

BaSnF4
Space group P1 (No. 1), 6 atoms in the conventional cell
Cell: a = 4.460 Å, b = 4.481 Å, c = 6.513 Å, α = 76.12 °, β = 76.53 °, γ = 61.09 °
Ba ×1; neighbours 8 F at 2.66–2.82 Å
Sn ×1; neighbours 6 F at 2.07–2.81 Å
F ×1; neighbours 1 Sn at 2.46 Å, 3 Ba at 2.66–2.76 Å
F ×1; neighbours 2 Sn at 2.08–2.77 Å, 1 Ba at 2.67 Å
F ×1; neighbours 2 Sn at 2.07–2.81 Å, 1 Ba at 2.67 Å
F ×1; neighbours 1 Sn at 2.34 Å, 3 Ba at 2.68–2.82 Å
Volume 109.6 Å³ per formula unit, formation energy -1868 kJ/mol

---

BaSnF6
Space group R-3 (No. 148), 24 atoms in the conventional cell
Cell: a = 7.347 Å, c = 7.337 Å
Ba ×3; neighbours 12 F at 2.77–2.90 Å
Sn ×3; neighbours 6 F at 1.96 Å
F ×18; neighbours 1 Sn at 1.96 Å, 2 Ba at 2.77–2.90 Å
Volume 114.3 Å³ per formula unit, formation energy -2587 kJ/mol

---

Ba2Sn2F11
Space group P3_2 (No. 145), 45 atoms in the conventional cell
Cell: a = 7.197 Å, c = 15.931 Å
Ba ×3; neighbours 10 F at 2.61–3.24 Å
Ba ×3; neighbours 11 F at 2.58–3.43 Å
Sn ×3; neighbours 6 F at 1.97–2.51 Å
Sn ×3; neighbours 6 F at 1.94–2.03 Å
F ×3; neighbours 2 Sn at 2.03–2.51 Å, 2 Ba at 2.80–2.93 Å
F ×3; neighbours 1 Sn at 2.04 Å, 3 Ba at 2.81–3.29 Å
F ×3; neighbours 1 Sn at 1.97 Å, 2 Ba at 2.70–3.43 Å
F ×3; neighbours 1 Sn at 2.19 Å, 2 Ba at 2.64–2.77 Å
F ×3; neighbours 1 Sn at 2.25 Å, 2 Ba at 2.58–2.66 Å
F ×3; neighbours 1 Sn at 1.95 Å, 2 Ba at 2.92–3.37 Å
F ×3; neighbours 1 Sn at 2.04 Å, 2 Ba at 2.61–2.84 Å
F ×3; neighbours 1 Sn at 1.96 Å, 2 Ba at 2.66–3.24 Å
F ×3; neighbours 1 Sn at 1.95 Å, 1 Ba at 2.67 Å
F ×3; neighbours 1 Sn at 1.96 Å, 2 Ba at 2.64–2.81 Å
F ×3; neighbours 1 Sn at 1.94 Å, 1 Ba at 2.61 Å
Volume 238.1 Å³ per formula unit, formation energy -4605 kJ/mol

---

Ba2YSn2F11
Space group P3_2 (No. 145), 48 atoms in the conventional cell
Cell: a = 8.022 Å, c = 14.422 Å
Ba ×3; neighbours 10 F at 2.57–3.17 Å
Ba ×3; neighbours 10 F at 2.59–3.39 Å
Y ×3; neighbours 7 F at 2.16–2.31 Å
Sn ×3; neighbours 4 F at 2.06–2.41 Å
Sn ×3; neighbours 5 F at 2.09–2.77 Å
F ×3; neighbours 1 Sn at 2.09 Å, 2 Ba at 2.66–2.72 Å
F ×3; neighbours 1 Sn at 2.13 Å, 2 Ba at 2.69–2.71 Å
F ×3; neighbours 1 Sn at 2.06 Å, 2 Ba at 2.76–2.88 Å
F ×3; neighbours 1 Y at 2.25 Å, 1 Sn at 2.41 Å, 2 Ba at 2.71–3.13 Å
F ×3; neighbours 1 Y at 2.19 Å, 2 Ba at 2.59–2.81 Å
F ×3; neighbours 1 Y at 2.20 Å, 2 Ba at 2.77–2.81 Å
F ×3; neighbours 1 Sn at 2.16 Å, 1 Y at 2.31 Å, 2 Ba at 2.88–3.14 Å
F ×3; neighbours 1 Sn at 2.15 Å, 2 Ba at 2.63 Å
F ×3; neighbours 1 Sn at 2.21 Å, 1 Y at 2.21 Å, 1 Ba at 2.79 Å
F ×3; neighbours 1 Sn at 2.27 Å, 1 Y at 2.28 Å, 2 Ba at 3.17–3.39 Å
F ×3; neighbours 1 Y at 2.16 Å, 1 Ba at 2.57 Å, 1 Sn at 2.77 Å
Volume 267.9 Å³ per formula unit, formation energy -5453 kJ/mol